## Mixtures of solids and their lowest-energy products at 0 K (calculated)

PtCl2 + LuCl3: no products of lower energy found
ThI4 + Rh: no products of lower energy found
Tl2O3 + Cr2O3 -> 2 TlCrO3   -1 ± 4 kcal/mol
K2Se + 3 NiSe -> K2Ni3Se4   -14 ± 6 kcal/mol
3 SnCl2 + 2 Tm -> 3 Sn + 2 TmCl3   -240 ± 5 kcal/mol
FeCl2 + CeCl3: no products of lower energy found
TcS2 + H2S: no products of lower energy found
LuI3 + Pb: no products of lower energy found